## Relaxed crystal structures (computed, from a machine-learned potential, ±0.05 eV per atom)

### CdCuHAsO5
Space group Pnma (No. 62), 36 atoms in the conventional cell
Cell: a = 7.377 Å, b = 5.863 Å, c = 9.014 Å
Cd ×4 at 0.1240 0.7500 0.1829
Cu ×4 at 0.0000 0.0000 0.5000
As ×4 at 0.1317 0.7500 0.8395
H ×4 at 0.2610 0.7500 0.4698
O ×8 at 0.8749 0.0106 0.2637
O ×4 at 0.9671 0.7500 0.9677
O ×4 at 0.3198 0.7500 0.9515
O ×4 at 0.1374 0.7500 0.4285
Volume 97.5 Å³ per formula unit, formation energy -12.09 eV per formula unit

---

### Cu3AlO6
Space group P1 (No. 1), 10 atoms in the conventional cell
Cell: a = 3.144 Å, b = 5.346 Å, c = 6.575 Å, α = 70.94 °, β = 79.21 °, γ = 74.98 °
Al ×1 at 0.1206 0.9454 0.5295
Cu ×1 at 0.8067 0.3941 0.6778
Cu ×1 at 0.2612 0.4160 0.1797
Cu ×1 at 0.4510 0.0125 0.0117
O ×1 at 0.2601 0.2994 0.4774
O ×1 at 0.6021 0.6569 0.1417
O ×1 at 0.9177 0.0248 0.7927
O ×1 at 0.6830 0.7622 0.5610
O ×1 at 0.0583 0.0974 0.2353
O ×1 at 0.3393 0.3913 0.8932
Volume 100.3 Å³ per formula unit, formation energy -11.67 eV per formula unit

---

### MgFe6O10F2
Space group P1 (No. 1), 19 atoms in the conventional cell
Cell: a = 5.006 Å, b = 5.581 Å, c = 7.484 Å, α = 81.03 °, β = 84.26 °, γ = 82.24 °
Mg ×1 at 0.0377 0.9969 0.4878
Fe ×1 at 0.5504 0.8878 0.7010
Fe ×1 at 0.4255 0.4581 0.9752
Fe ×1 at 0.5458 0.1959 0.3355
Fe ×1 at 0.9770 0.3641 0.6840
Fe ×1 at 0.9633 0.6215 0.3041
Fe ×1 at 0.9953 0.9958 0.9909
O ×1 at 0.8301 0.3430 0.4317
O ×1 at 0.8427 0.0429 0.7478
O ×1 at 0.8453 0.7298 0.0794
O ×1 at 0.6944 0.1979 0.0994
O ×1 at 0.6660 0.5471 0.7644
O ×1 at 0.7031 0.8813 0.4286
O ×1 at 0.3274 0.1531 0.5571
O ×1 at 0.3163 0.4518 0.2336
O ×1 at 0.3014 0.8090 0.9066
O ×1 at 0.1658 0.2857 0.9004
F ×1 at 0.1760 0.9498 0.2452
F ×1 at 0.1504 0.6479 0.5523
Volume 204.0 Å³ per formula unit, formation energy -33.55 eV per formula unit

---

### CuLaNb2ClO7
Space group Pbam (No. 55), 48 atoms in the conventional cell
Cell: a = 7.739 Å, b = 7.753 Å, c = 11.702 Å
La ×4 at 0.9999 0.2411 0.0000
Nb ×8 at 0.7519 0.4999 0.1906
Cu ×4 at 0.7657 0.4927 0.5000
Cl ×4 at 0.9250 0.2321 0.5000
O ×4 at 0.0000 0.5000 0.1375
O ×4 at 0.5000 0.5000 0.1757
O ×8 at 0.7498 0.2499 0.1533
O ×4 at 0.7148 0.4998 0.0000
O ×8 at 0.7763 0.4991 0.3409
Volume 175.5 Å³ per formula unit, formation energy -32.15 eV per formula unit

---

### YPd7B2
Space group Fm-3m (No. 225), 40 atoms in the conventional cell
Cell: a = 8.336 Å
Y ×4 at 0.5000 0.5000 0.5000
B ×8 at 0.7500 0.7500 0.2500
Pd ×24 at 0.2500 0.5000 0.7500
Pd ×4 at 0.0000 0.0000 0.0000
Volume 144.8 Å³ per formula unit, formation energy -3.59 eV per formula unit

---

### Dy2RuB6
Space group Pbam (No. 55), 36 atoms in the conventional cell
Cell: a = 9.108 Å, b = 11.460 Å, c = 3.638 Å
Dy ×4 at 0.3224 0.4139 0.0000
Dy ×4 at 0.9434 0.3725 0.0000
B ×4 at 0.5537 0.4329 0.5000
B ×4 at 0.7475 0.4196 0.5000
B ×4 at 0.7907 0.2663 0.5000
B ×4 at 0.6316 0.1857 0.5000
B ×4 at 0.9832 0.2125 0.5000
B ×4 at 0.6081 0.0300 0.5000
Ru ×4 at 0.6379 0.3211 0.0000
Volume 94.9 Å³ per formula unit, formation energy -6.50 eV per formula unit

---

### WBr4
Space group C2/m (No. 12), 20 atoms in the conventional cell
Cell: a = 12.225 Å, b = 6.783 Å, c = 8.534 Å, β = 131.12 °
W ×4 at 0.5000 0.2016 0.0000
Br ×8 at 0.5309 0.2373 0.3115
Br ×4 at 0.2251 0.5000 0.1846
Br ×4 at 0.8137 0.0000 0.8469
Volume 133.3 Å³ per formula unit, formation energy -2.59 eV per formula unit

---

### RbZr6CCl15
Space group Pmma (No. 51), 92 atoms in the conventional cell
Cell: a = 18.428 Å, b = 13.870 Å, c = 9.686 Å
Rb ×4 at 0.7500 0.2483 0.3301
Zr ×8 at 0.4703 0.1160 0.3430
Zr ×2 at 0.7500 0.5000 0.6094
Zr ×4 at 0.8857 0.0000 0.4188
Zr ×8 at 0.1622 0.6163 0.1607
Zr ×2 at 0.7500 0.5000 0.0707
C ×2 at 0.0000 0.0000 0.5000
C ×2 at 0.7500 0.5000 0.8402
Cl ×4 at 0.0000 0.2551 0.5000
Cl ×8 at 0.1540 0.3730 0.4208
Cl ×8 at 0.8478 0.3730 0.0999
Cl ×2 at 0.2500 0.5000 0.6604
Cl ×8 at 0.5617 0.7504 0.8403
Cl ×8 at 0.8394 0.8738 0.5827
Cl ×4 at 0.5659 0.0000 0.8450
Cl ×8 at 0.4042 0.1283 0.7636
Cl ×4 at 0.2500 0.2443 0.1533
Cl ×2 at 0.7500 0.0000 0.3175
Cl ×4 at 0.9428 0.5000 0.8392
Volume 619.0 Å³ per formula unit, formation energy -47.64 eV per formula unit